## Crystal structures (calculated, ±3 kJ/mol per atom)

Sr11LaFe6Mo6O36
Space group P1 (No. 1), 60 atoms in the conventional cell
Cell: a = 5.554 Å, b = 9.591 Å, c = 14.710 Å, α = 77.40 °, β = 79.49 °, γ = 73.37 °
Sr ×1 at 0.5060 0.8640 0.1235; neighbours 12 O at 2.58–3.00 Å
Sr ×1 at 0.1685 0.3760 0.2899; neighbours 12 O at 2.55–2.99 Å
Sr ×1 at 0.8340 0.8761 0.4563; neighbours 12 O at 2.52–3.01 Å
Sr ×1 at 0.5004 0.3751 0.6248; neighbours 12 O at 2.53–3.05 Å
Sr ×1 at 0.1714 0.8661 0.7951; neighbours 12 O at 2.55–3.11 Å
Sr ×1 at 0.8248 0.3911 0.9578; neighbours 12 O at 2.55–3.08 Å
Sr ×1 at 0.1693 0.6232 0.0385; neighbours 12 O at 2.53–3.07 Å
Sr ×1 at 0.8295 0.1284 0.2116; neighbours 12 O at 2.61–2.98 Å
Sr ×1 at 0.5020 0.6231 0.3730; neighbours 12 O at 2.53–3.20 Å
Sr ×1 at 0.1660 0.1261 0.5423; neighbours 12 O at 2.56–3.04 Å
Sr ×1 at 0.5003 0.1195 0.8736; neighbours 12 O at 2.52–3.02 Å
La ×1 at 0.8215 0.6315 0.7175; neighbours 12 O at 2.45–3.09 Å
Fe ×1 at 0.9981 0.5002 0.5004; neighbours 6 O at 2.00–2.03 Å
Fe ×1 at 0.6650 0.7478 0.9172; neighbours 6 O at 1.96–2.04 Å
Fe ×1 at 0.6681 0.5023 0.1634; neighbours 6 O at 1.93–2.06 Å
Fe ×1 at 0.3333 0.0001 0.3323; neighbours 6 O at 1.99–2.03 Å
Fe ×1 at 0.6669 0.9993 0.6684; neighbours 6 O at 1.94–2.04 Å
Fe ×1 at 0.3323 0.4997 0.8365; neighbours 6 O at 1.93–2.06 Å
Mo ×1 at 0.9976 0.0008 0.0002; neighbours 6 O at 1.93–1.98 Å
Mo ×1 at 0.3325 0.2487 0.0847; neighbours 6 O at 1.92–1.97 Å
Mo ×1 at 0.0007 0.7498 0.2510; neighbours 6 O at 1.93–1.98 Å
Mo ×1 at 0.6668 0.2505 0.4173; neighbours 6 O at 1.93 Å
Mo ×1 at 0.0007 0.2500 0.7490; neighbours 6 O at 1.93–1.97 Å
Mo ×1 at 0.3336 0.7507 0.5813; neighbours 6 O at 1.90–1.96 Å
O ×1 at 0.6929 0.6347 0.0446; neighbours 2 Fe at 1.93–1.96 Å, 4 Sr at 2.58–2.96 Å
O ×1 at 0.3519 0.1371 0.2099; neighbours 1 Mo at 1.92 Å, 1 Fe at 1.99 Å, 4 Sr at 2.63–3.00 Å
O ×1 at 0.0224 0.6386 0.3772; neighbours 1 Mo at 1.93 Å, 1 Fe at 2.01 Å, 4 Sr at 2.61–2.95 Å
O ×1 at 0.6865 0.1367 0.5428; neighbours 1 Mo at 1.93 Å, 1 Fe at 2.03 Å, 4 Sr at 2.63–2.92 Å
O ×1 at 0.3671 0.6364 0.7080; neighbours 1 Mo at 1.96 Å, 1 Fe at 2.06 Å, 2 La at 2.54–3.02 Å, 2 Sr at 2.65–2.88 Å
O ×1 at 0.0115 0.1389 0.8785; neighbours 2 Mo at 1.97 Å, 4 Sr at 2.66–2.97 Å
O ×1 at 0.5208 0.3742 0.1102; neighbours 1 Mo at 1.93 Å, 1 Fe at 2.00 Å, 4 Sr at 2.55–2.99 Å
O ×1 at 0.1886 0.8757 0.2751; neighbours 1 Mo at 1.93 Å, 1 Fe at 2.00 Å, 4 Sr at 2.58–3.01 Å
O ×1 at 0.8619 0.3718 0.4420; neighbours 1 Mo at 1.93 Å, 1 Fe at 2.01 Å, 4 Sr at 2.55–3.05 Å
O ×1 at 0.5384 0.8680 0.6077; neighbours 1 Mo at 1.95 Å, 1 Fe at 2.03 Å, 3 Sr at 2.52–3.11 Å, 1 La at 2.74 Å
O ×1 at 0.1903 0.3768 0.7737; neighbours 1 Mo at 1.94 Å, 1 Fe at 2.04 Å, 3 Sr at 2.53–3.08 Å, 1 La at 2.78 Å
O ×1 at 0.8559 0.8836 0.9442; neighbours 1 Mo at 1.93 Å, 1 Fe at 2.04 Å, 4 Sr at 2.55–2.98 Å
O ×1 at 0.6542 0.1169 0.0400; neighbours 2 Mo at 1.97 Å, 4 Sr at 2.73–2.98 Å
O ×1 at 0.3157 0.6194 0.2048; neighbours 1 Mo at 1.94 Å, 1 Fe at 2.02 Å, 4 Sr at 2.67–2.86 Å
O ×1 at 0.9784 0.1174 0.3717; neighbours 1 Mo at 1.94 Å, 1 Fe at 2.02 Å, 4 Sr at 2.61–2.91 Å
O ×1 at 0.6375 0.6141 0.5355; neighbours 1 Mo at 1.93 Å, 1 Fe at 2.02 Å, 3 Sr at 2.61–2.95 Å, 1 La at 3.09 Å
O ×1 at 0.3127 0.1172 0.7051; neighbours 1 Mo at 1.93 Å, 1 Fe at 2.01 Å, 4 Sr at 2.64–2.89 Å
O ×1 at 0.9859 0.6172 0.8636; neighbours 2 Fe at 1.95–2.00 Å, 1 La at 2.45 Å, 3 Sr at 2.60–2.95 Å
O ×1 at 0.9831 0.8652 0.1221; neighbours 2 Mo at 1.98 Å, 4 Sr at 2.65–2.94 Å
O ×1 at 0.6461 0.3629 0.2913; neighbours 1 Mo at 1.93 Å, 1 Fe at 2.06 Å, 4 Sr at 2.62–2.94 Å
O ×1 at 0.3109 0.8611 0.4575; neighbours 1 Mo at 1.90 Å, 1 Fe at 2.03 Å, 4 Sr at 2.61–2.95 Å
O ×1 at 0.9790 0.3618 0.6232; neighbours 1 Mo at 1.93 Å, 1 Fe at 2.00 Å, 3 Sr at 2.62–2.94 Å, 1 La at 3.03 Å
O ×1 at 0.6489 0.8597 0.7856; neighbours 2 Fe at 1.94–2.00 Å, 1 La at 2.47 Å, 3 Sr at 2.61–2.95 Å
O ×1 at 0.3150 0.3578 0.9564; neighbours 1 Mo at 1.95 Å, 1 Fe at 1.98 Å, 4 Sr at 2.65–2.94 Å
O ×1 at 0.0171 0.3779 0.1297; neighbours 1 Mo at 1.93 Å, 1 Fe at 2.00 Å, 4 Sr at 2.64–2.88 Å
O ×1 at 0.6859 0.8813 0.2948; neighbours 1 Mo at 1.93 Å, 1 Fe at 2.01 Å, 4 Sr at 2.64–2.93 Å
O ×1 at 0.3566 0.3835 0.4632; neighbours 1 Mo at 1.94 Å, 1 Fe at 2.03 Å, 4 Sr at 2.62–2.95 Å
O ×1 at 0.0274 0.8828 0.6312; neighbours 1 Mo at 1.94 Å, 1 Fe at 2.04 Å, 3 Sr at 2.63–2.98 Å, 1 La at 2.91 Å
O ×1 at 0.6910 0.3890 0.7934; neighbours 1 Mo at 1.95 Å, 1 Fe at 2.03 Å, 1 La at 2.59 Å, 3 Sr at 2.66–3.00 Å
O ×1 at 0.3400 0.8890 0.9632; neighbours 1 Mo at 1.94 Å, 1 Fe at 2.03 Å, 4 Sr at 2.62–2.90 Å
O ×1 at 0.1451 0.1221 0.0556; neighbours 2 Mo at 1.96 Å, 4 Sr at 2.62–3.02 Å
O ×1 at 0.8135 0.6242 0.2245; neighbours 1 Mo at 1.94 Å, 1 Fe at 2.02 Å, 4 Sr at 2.53–3.07 Å
O ×1 at 0.4767 0.1263 0.3908; neighbours 1 Mo at 1.94 Å, 1 Fe at 2.02 Å, 4 Sr at 2.56–2.98 Å
O ×1 at 0.1219 0.6285 0.5650; neighbours 1 Mo at 1.96 Å, 1 Fe at 2.03 Å, 1 La at 2.54 Å, 3 Sr at 2.80–3.20 Å
O ×1 at 0.8047 0.1293 0.7243; neighbours 1 Mo at 1.93 Å, 1 Fe at 2.01 Å, 4 Sr at 2.52–3.04 Å
O ×1 at 0.4752 0.6226 0.8880; neighbours 2 Fe at 1.93–1.96 Å, 3 Sr at 2.53–2.71 Å, 1 La at 2.87 Å
Volume 726.6 Å³ per formula unit, formation energy -15104 kJ/mol

ZnLaFeMoO6
Space group Pc (No. 7), 20 atoms in the conventional cell
Cell: a = 5.435 Å, b = 5.764 Å, c = 9.347 Å, β = 125.04 °
La ×2 at 0.2317 0.6862 0.2482; neighbours 9 O at 2.38–3.08 Å
Zn ×2 at 0.7336 0.3538 0.2502; neighbours 4 O at 1.95–2.25 Å
Fe ×2 at 0.9984 0.7716 0.5024; neighbours 6 O at 1.98–2.28 Å
Mo ×2 at 0.4979 0.2174 0.4971; neighbours 6 O at 1.80–2.14 Å
O ×2 at 0.3881 0.7243 0.7538; neighbours 1 Zn at 1.95 Å, 1 Mo at 2.02 Å, 1 Fe at 2.09 Å, 1 La at 2.50 Å
O ×2 at 0.1453 0.5646 0.9437; neighbours 1 Zn at 1.96 Å, 1 Mo at 2.10 Å, 1 Fe at 2.28 Å, 2 La at 2.58–2.70 Å
O ×2 at 0.7284 0.5411 0.5468; neighbours 1 Zn at 1.98 Å, 1 Mo at 2.14 Å, 1 Fe at 2.19 Å, 2 La at 2.61–2.67 Å
O ×2 at 0.6666 0.2604 0.7468; neighbours 1 Mo at 1.97 Å, 1 Fe at 2.01 Å, 1 Zn at 2.25 Å, 2 La at 2.39–3.08 Å
O ×2 at 0.8451 0.0493 0.5530; neighbours 1 Mo at 1.91 Å, 1 Fe at 1.98 Å, 1 La at 2.38 Å
O ×2 at 0.2649 0.0299 0.9582; neighbours 1 Mo at 1.80 Å, 1 Fe at 2.07 Å, 1 La at 2.48 Å
Volume 119.9 Å³ per formula unit, formation energy -2183 kJ/mol

NaLaFe4O12
Space group P4/mmm (No. 123), 18 atoms in the conventional cell
Cell: a = 5.250 Å, c = 7.482 Å
Na ×1 at 0.5000 0.5000 0.0000; neighbours 12 O at 2.62–2.68 Å
La ×1 at 0.0000 0.0000 0.5000; neighbours 12 O at 2.59–2.62 Å
Fe ×4 at 0.0000 0.5000 0.2426; neighbours 6 O at 1.81–1.93 Å
O ×8 at 0.7543 0.7543 0.2549; neighbours 2 Fe at 1.86 Å, 1 La at 2.59 Å, 1 Na at 2.68 Å
O ×2 at 0.0000 0.5000 0.0000; neighbours 2 Fe at 1.81 Å, 2 Na at 2.62 Å
O ×2 at 0.0000 0.5000 0.5000; neighbours 2 Fe at 1.93 Å, 2 La at 2.62 Å
Volume 206.2 Å³ per formula unit, formation energy -2295 kJ/mol
Same arrangement of atoms: KPrFe4O12, SrEuGe4O12, EuDyV4O12, SrCo4EuO12

NaSrLaFeO6
Space group F-43m (No. 216), 40 atoms in the conventional cell
Cell: a = 8.266 Å
Na ×4 at 0.0000 0.0000 0.0000; neighbours 12 O at 2.93 Å
Sr ×4 at 0.5000 0.5000 0.5000; neighbours 12 O at 2.93 Å
La ×4 at 0.2500 0.2500 0.2500; neighbours 6 O at 2.30 Å
Fe ×4 at 0.7500 0.2500 0.2500; neighbours 6 O at 1.83 Å
O ×24 at 0.9717 0.2500 0.2500; neighbours 1 Fe at 1.83 Å, 1 La at 2.30 Å, 2 Sr at 2.93 Å, 2 Na at 2.93 Å
Volume 141.2 Å³ per formula unit, formation energy -1977 kJ/mol
Same arrangement of atoms: SrNiTbEuO6, BaLaMnInO6, CaTbEuVO6, BaSrLaBiO6

---

## Polymorphs of Mg14LaFe (±10 kJ/mol)

1) Amm2, 370.3 Å³ per formula unit, relative energy 0.0 kJ/mol; a = 10.311 Å, b = 6.214 Å, c = 11.559 Å
   La: 2 Fe at 3.13 Å, 14 Mg at 3.22–4.13 Å
   Mg: 8 to 12 Mg at 3.01–3.46 Å, 0 to 1 Fe at 2.92–3.14 Å, 0 to 2 La at 3.22–4.13 Å
   Fe: 8 Mg at 2.92–3.14 Å, 2 La at 3.13 Å

2) P-6m2, 371.3 Å³ per formula unit, relative energy 21.7 kJ/mol; a = 6.479 Å, c = 10.213 Å
   La: 12 Mg at 3.24–3.29 Å
   Mg: 10 to 12 Mg at 3.05–3.41 Å, 0 to 2 Fe at 3.00–3.24 Å, 0 to 2 La at 3.24–3.29 Å
   Fe: 12 Mg at 3.00–3.24 Å